## Crystal structures (calculated, from a machine-learned potential, ±6 kJ/mol per atom)

Tb6Pt3Ga19
Space group Cm (No. 8), 56 atoms in the conventional cell
Cell: a = 15.742 Å, b = 4.181 Å, c = 15.739 Å, β = 101.59 °
Tb ×2 at 0.7534 0.5000 0.7520
Tb ×2 at 0.7494 0.0000 0.2512
Tb ×2 at 0.9111 0.5000 0.5886
Tb ×2 at 0.9079 0.0000 0.0897
Tb ×2 at 0.5887 0.5000 0.9094
Tb ×2 at 0.5894 0.0000 0.4093
Ga ×2 at 0.6747 0.5000 0.5451
Ga ×2 at 0.6781 0.0000 0.0477
Ga ×2 at 0.8149 0.5000 0.9600
Ga ×2 at 0.8239 0.0000 0.4531
Ga ×2 at 0.9588 0.5000 0.8165
Ga ×2 at 0.9539 0.0000 0.3228
Ga ×2 at 0.5478 0.5000 0.6723
Ga ×2 at 0.5453 0.0000 0.1799
Ga ×2 at 0.7273 0.0000 0.8960
Ga ×2 at 0.7295 0.5000 0.3967
Ga ×2 at 0.7708 0.0000 0.6017
Ga ×2 at 0.7675 0.5000 0.1099
Ga ×2 at 0.6070 0.0000 0.7683
Ga ×2 at 0.6045 0.5000 0.2703
Ga ×2 at 0.8969 0.0000 0.7268
Ga ×2 at 0.8958 0.5000 0.2301
Ga ×2 at 0.5039 0.0000 0.0050
Ga ×2 at 0.9982 0.0000 0.4968
Ga ×2 at 0.8919 0.0000 0.8921
Pt ×2 at 0.8892 0.5000 0.3894
Pt ×2 at 0.6137 0.0000 0.6115
Pt ×2 at 0.6058 0.5000 0.1078
Volume 507.4 Å³ per formula unit, formation energy -1951 kJ/mol

---

TbPtGa
Space group Pnma (No. 62), 12 atoms in the conventional cell
Cell: a = 6.892 Å, b = 4.384 Å, c = 7.608 Å
Tb ×4 at 0.0141 0.7500 0.3024
Ga ×4 at 0.1712 0.7500 0.9243
Pt ×4 at 0.2206 0.2500 0.0983
Volume 57.5 Å³ per formula unit, formation energy -334 kJ/mol

---

ThPtGa
Space group P-62m (No. 189), 9 atoms in the conventional cell
Cell: a = 7.260 Å, c = 4.089 Å
Th ×3 at 0.4144 0.4144 0.5000
Ga ×3 at 0.7591 0.7591 0.0000
Pt ×2 at 0.6667 0.3333 0.0000
Pt ×1 at 0.0000 0.0000 0.5000
Volume 62.2 Å³ per formula unit, formation energy -317 kJ/mol

---

Ti6Pt7Ga16
Space group Fm-3m (No. 225), 116 atoms in the conventional cell
Cell: a = 12.177 Å
Ti ×24 at 0.5000 0.0000 0.1808
Ga ×32 at 0.6213 0.1213 0.3787
Ga ×32 at 0.3466 0.3466 0.6534
Pt ×4 at 0.5000 0.5000 0.0000
Pt ×24 at 0.7500 0.2500 0.5000
Volume 451.4 Å³ per formula unit, formation energy -1720 kJ/mol